# Tb2S3 polymorphs (calculated, ±7 meV/atom)

a) Pnma, 106.5 Å³ per formula unit, relative energy 0 meV/atom
   Tb: 8 S at 2.82–3.29 Å
   Tb: 7 S at 2.74–2.79 Å
   S: 5 Tb at 2.78–3.29 Å
   S: 5 Tb at 2.74–2.84 Å
   S: 5 Tb at 2.77–2.83 Å
b) Pnma, 106.4 Å³ per formula unit, relative energy 3 meV/atom
   Tb: 7 S at 2.72–2.88 Å
   Tb: 8 S at 2.73–3.05 Å
   S: 5 Tb at 2.72–3.05 Å
   S: 5 Tb at 2.73–2.87 Å
   S: 5 Tb at 2.76–2.85 Å
c) I-42d, 106.1 Å³ per formula unit, relative energy 28 meV/atom
   Tb: 8 S at 2.72–3.13 Å
   Tb: 8 S at 2.74–2.97 Å
   Tb: 8 S at 2.75–3.03 Å
   S: 6 Tb at 2.75–3.13 Å
   S: 5 Tb at 2.72–2.96 Å
   S: 5 Tb at 2.72–2.97 Å

# Bond lengths by coordination number

bond,neighbours,"average length, median (Å)","average length, middle 80% (Å)",crystals,example
Tb–S,6,2.74,2.71–2.78,27,KCuTb2S4
Tb–S,7,2.83,2.76–2.86,16,CuTbS2
Tb–S,8,2.88,2.84–2.93,27,Ba3Tb2P4S16

bond: Tb(III)–S, Tb(III)–S, Tb(III)–S
neighbours: 6, 7, 8
average length, median (Å): 2.74, 2.84, 2.88
average length, middle 80% (Å): 2.72–2.77, 2.77–2.88, 2.85–2.89
crystals: 15, 6, 8
example: BaTb2S4, MgTb2S4, Tb2HfS5

# Tb3SbO7 polymorphs

1) Cmcm, 144.1 Å³ per formula unit, energy above the lowest 14 meV/atom
   Tb: 7 to 8 O at 2.21–2.65 Å
   Sb: 6 O at 1.96 Å
   O: 2 to 4 Tb at 2.21–2.65 Å, 0 to 2 Sb at 1.96 Å
2) Cmcm, 146.1 Å³ per formula unit, energy above the lowest 0 meV/atom
   Tb: 7 to 8 O at 2.21–2.62 Å
   Sb: 6 O at 1.96–1.99 Å
   O: 0 to 2 Sb at 1.96–1.99 Å, 2 to 4 Tb at 2.21–2.62 Å
3) P-1, 146.3 Å³ per formula unit, energy above the lowest 8 meV/atom
   Tb: 7 to 8 O at 2.19–2.86 Å
   Sb: 6 O at 1.94–2.02 Å
   O: 0 to 2 Sb at 1.94–2.02 Å, 2 to 4 Tb at 2.19–2.86 Å

# BaSrTbSbO6 polymorphs

1) F-43m, 146.5 Å³ per formula unit, energy above the lowest 18 meV/atom; a = 8.368 Å
   Ba: 12 O at 2.96 Å
   Sr: 12 O at 2.96 Å
   Tb: 6 O at 2.21 Å
   Sb: 6 O at 1.97 Å
   O: 1 Sb at 1.97 Å, 1 Tb at 2.21 Å, 2 Sr at 2.96 Å, 2 Ba at 2.96 Å
2) P222, 145.2 Å³ per formula unit, energy above the lowest 1 meV/atom; a = 8.327 Å, b = 8.348 Å, c = 8.358 Å
   Ba: 12 O at 2.73–3.31 Å
   Sr: 12 O at 2.59–3.32 Å
   Tb: 6 O at 2.21–2.25 Å
   Sb: 6 O at 1.97–1.99 Å
   O: 1 Sb at 1.97–1.99 Å, 1 Tb at 2.21–2.25 Å, 1 to 3 Ba at 2.73–3.31 Å, 1 to 3 Sr at 2.59–3.32 Å
3) P-1, 145.1 Å³ per formula unit, energy above the lowest 0 meV/atom; a = 5.898 Å, b = 5.909 Å, c = 8.324 Å, α = 89.8 °, β = 89.8 °, γ = 89.7 °
   Ba: 12 O at 2.73–3.40 Å
   Sr: 12 O at 2.59–3.32 Å
   Tb: 6 O at 2.23–2.25 Å
   Sb: 6 O at 1.98 Å
   O: 1 Sb at 1.98 Å, 1 Tb at 2.23–2.25 Å, 2 Ba at 2.73–3.40 Å, 2 Sr at 2.59–3.32 Å

# Tb5X2Sb (I4/mcm), X = Ni, Pd and Pt (±5 kJ/mol per atom)

compound	a (Å)	c (Å)	volume per formula unit (Å³)	shortest distance from X (Å)	energy of formation (kJ/mol)
Tb5Ni2Sb	7.655	13.132	192.4	2.81	−456
Tb5Pd2Sb	7.762	13.320	200.6	2.95	−642
Tb5Pt2Sb	7.782	13.272	200.9	2.92	−798